Lowest-energy products of mixtures of solids, 0 K (calculated)

3 PtS + 2 Pu -> 3 Pt + Pu2S3   -8.41 ± 0.7 eV
La2Se3 + Sc -> 2 LaSe + ScSe   -0.92 ± 0.2 eV
ScBr3 + CaBr2: no products of lower energy found
SrTe + Y: no products of lower energy found
PtTe2 + Os: no products of lower energy found
GeBr4 + Hf -> Ge + HfBr4   -3.77 ± 0.12 eV
XeF4 + ZnF2: no products of lower energy found
PbTe + Ba -> Pb + BaTe   -3.50 ± 0.12 eV
2 Ag2O + TcO2 -> 3 Ag + AgTcO4   -1.21 ± 0.18 eV
4 Np2O5 + 3 Fe -> Fe3O4 + 8 NpO2   -9.73 ± 0.6 eV